# Crystal structure (computed, ±0.03 eV/atom)

Ba4In2Te2S5
Space group P4/mbm (No. 127), 26 atoms in the conventional cell
Cell: a = 8.309 Å, c = 10.972 Å
Ba ×4 at 0.6575 0.1575 0.0000; neighbours 8 S at 3.06–3.38 Å
Ba ×4 at 0.5000 0.5000 0.7182; neighbours 5 S at 3.09–3.27 Å, 4 Te at 3.87 Å
In ×4 at 0.5000 0.0000 0.6601; neighbours 2 S at 2.43 Å, 2 Te at 2.80 Å
Te ×4 at 0.6851 0.1851 0.5000; neighbours 2 In at 2.80 Å, 4 Ba at 3.87 Å
S ×8 at 0.6570 0.8430 0.8044; neighbours 1 In at 2.43 Å, 5 Ba at 3.06–3.38 Å
S ×2 at 0.5000 0.5000 0.0000; neighbours 6 Ba at 3.09–3.13 Å
Volume 378.7 Å³ per formula unit, formation energy −1.783 eV/atom

---

# Crystal structures (±5 kJ/mol per atom)

Ba5In4Sb6
Space group Pmmn (No. 59), 60 atoms in the conventional cell, origin choice 2
Cell: a = 14.225 Å, b = 18.288 Å, c = 8.241 Å
Ba ×8 at 0.0863 0.0004 0.7601
Ba ×4 at 0.1010 0.2500 0.7354
Ba ×4 at 0.2500 0.5023 0.2609
Ba ×2 at 0.2500 0.7500 0.9284
Ba ×2 at 0.2500 0.2500 0.2936
In ×8 at 0.5655 0.6693 0.8984
In ×8 at 0.5949 0.1723 0.5665
Sb ×8 at 0.0792 0.1173 0.4239
Sb ×8 at 0.5857 0.1206 0.9056
Sb ×4 at 0.2500 0.1252 0.9429
Sb ×4 at 0.2500 0.6173 0.6028
Volume 536.0 Å³ per formula unit, formation energy −1313 kJ/mol

Ba2In2Se5
Space group Pbca (No. 61), 72 atoms in the conventional cell
Cell: a = 12.199 Å, b = 13.571 Å, c = 13.102 Å
Ba ×8 at 0.2504 0.6904 0.7461
Ba ×8 at 0.4960 0.1924 0.0304
In ×8 at 0.5603 0.4489 0.8049
In ×8 at 0.2283 0.9725 0.9656
Se ×8 at 0.4980 0.7274 0.2166
Se ×8 at 0.0677 0.4263 0.3936
Se ×8 at 0.4108 0.4741 0.3767
Se ×8 at 0.2412 0.7873 0.9886
Se ×8 at 0.7331 0.9567 0.8535
Volume 271.1 Å³ per formula unit, formation energy −1311 kJ/mol

Ba2SmInSe5
Space group Cmc2_1 (No. 36), 36 atoms in the conventional cell
Cell: a = 4.284 Å, b = 18.796 Å, c = 13.243 Å
Ba ×4 at 0.5000 0.1310 0.8144
Ba ×4 at 0.5000 0.1162 0.1815
Sm ×4 at 0.5000 0.2106 0.5173
In ×4 at 0.5000 0.4481 0.9372
Se ×4 at 0.5000 0.3589 0.5004
Se ×4 at 0.5000 0.2909 0.1608
Se ×4 at 0.5000 0.3142 0.8659
Se ×4 at 0.0000 0.0050 0.7655
Se ×4 at 0.5000 0.0485 0.5500
Volume 266.6 Å³ per formula unit, formation energy −1663 kJ/mol

Ba2YInSe5
Space group Cmc2_1 (No. 36), 36 atoms in the conventional cell
Cell: a = 4.242 Å, b = 18.709 Å, c = 13.247 Å
Ba ×4 at 0.0000 0.1325 0.1864
Ba ×4 at 0.0000 0.1170 0.8187
Y ×4 at 0.0000 0.2109 0.4822
In ×4 at 0.0000 0.4477 0.0630
Se ×4 at 0.0000 0.3573 0.5000
Se ×4 at 0.0000 0.2907 0.8416
Se ×4 at 0.0000 0.3129 0.1313
Se ×4 at 0.5000 0.0049 0.2344
Se ×4 at 0.0000 0.0504 0.4492
Volume 262.9 Å³ per formula unit, formation energy −1679 kJ/mol

BaIn2Te4
Space group I422 (No. 97), 14 atoms in the conventional cell
Cell: a = 8.472 Å, c = 7.072 Å
Ba ×2 at 0.5000 0.5000 0.5000
In ×4 at 0.0000 0.5000 0.0000
Te ×8 at 0.3192 0.1808 0.7500
Volume 253.8 Å³ per formula unit, formation energy −628 kJ/mol

Ba2ZnIn
Space group Fm-3m (No. 225), 16 atoms in the conventional cell
Cell: a = 8.286 Å
Ba ×8 at 0.7500 0.7500 0.2500
Zn ×4 at 0.5000 0.0000 0.0000
In ×4 at 0.0000 0.0000 0.0000
Volume 142.2 Å³ per formula unit, formation energy −127 kJ/mol

Ba2ZnIn
Space group Imm2 (No. 44), 8 atoms in the conventional cell
Cell: a = 4.846 Å, b = 9.638 Å, c = 6.357 Å
Ba ×4 at 0.5000 0.2994 0.6869
Zn ×2 at 0.0000 0.5000 0.9469
In ×2 at 0.5000 0.5000 0.1786
Volume 148.5 Å³ per formula unit, formation energy −100 kJ/mol

BaZnIn3
Space group I4mm (No. 107), 10 atoms in the conventional cell
Cell: a = 4.706 Å, c = 11.902 Å
Ba ×2 at 0.0000 0.0000 0.9964
Zn ×2 at 0.5000 0.5000 0.8836
In ×4 at 0.0000 0.5000 0.7571
In ×2 at 0.0000 0.0000 0.6065
Volume 131.8 Å³ per formula unit, formation energy −220 kJ/mol